# Relaxed crystal structures (computed, from a machine-learned potential, ±0.7 kcal/mol per atom)

### Li3InCl6
Space group Fm-3m (No. 225), 40 atoms in the conventional cell
Cell: a = 9.841 Å
Li ×8 at 0.7500 0.2500 0.2500
Li ×4 at 0.0000 0.0000 0.5000; neighbours 6 Cl at 2.45 Å
In ×4 at 0.0000 0.0000 0.0000; neighbours 6 Cl at 2.47 Å
Cl ×24 at 0.7509 0.0000 0.5000; neighbours 1 Li at 2.45 Å, 1 In at 2.47 Å
Volume 238.2 Å³ per formula unit, formation energy -358 kcal/mol

### MoCl2O
Space group Immm (No. 71), 8 atoms in the conventional cell
Cell: a = 3.221 Å, b = 3.743 Å, c = 12.380 Å
Mo ×2 at 0.0000 0.0000 0.5000; neighbours 2 O at 1.87 Å, 4 Cl at 2.43 Å
Cl ×4 at 0.5000 0.0000 0.3530; neighbours 2 Mo at 2.43 Å
O ×2 at 0.5000 0.0000 0.0000; neighbours 2 Mo at 1.87 Å
Volume 74.6 Å³ per formula unit, formation energy -126 kcal/mol

---

# Relaxed crystal structure

### SiO2
Space group P2_1/c (No. 14), 288 atoms in the conventional cell
Cell: a = 13.327 Å, b = 20.045 Å, c = 23.626 Å, β = 123.26 °
Si: neighbours 4 O at 1.60–1.62 Å
O: neighbours 2 Si at 1.60–1.62 Å
Volume 55.0 Å³ per formula unit, formation energy -219 kcal/mol